Crystal structures (calculated, ±5 kJ/mol per atom)

CuGe7N10
Space group Pc (No. 7), 36 atoms in the conventional cell
Cell: a = 6.890 Å, b = 7.306 Å, c = 10.137 Å, β = 103.11 °
Cu ×2 at 0.9446 0.8984 0.6707
Ge ×2 at 0.5475 0.9812 0.8237
Ge ×2 at 0.3387 0.0163 0.0227
Ge ×2 at 0.1182 0.3954 0.0731
Ge ×2 at 0.6589 0.3572 0.9924
Ge ×2 at 0.8465 0.6177 0.8150
Ge ×2 at 0.3062 0.6273 0.8819
Ge ×2 at 0.4908 0.3638 0.6863
N ×2 at 0.7652 0.8563 0.8005
N ×2 at 0.5534 0.1324 0.9730
N ×2 at 0.3206 0.8728 0.8671
N ×2 at 0.1289 0.1480 0.0480
N ×2 at 0.2966 0.5141 0.7214
N ×2 at 0.4463 0.1210 0.6736
N ×2 at 0.8833 0.3737 0.1337
N ×2 at 0.0803 0.5740 0.9409
N ×2 at 0.7082 0.4079 0.8250
N ×2 at 0.5081 0.5490 0.0203
Volume 248.5 Å³ per formula unit, formation energy 174 kJ/mol

Be3Zn4Si3SO12
Space group P-43n (No. 218), 46 atoms in the conventional cell
Cell: a = 8.091 Å
Be ×6 at 0.5000 0.7500 0.0000
Zn ×8 at 0.6670 0.6670 0.6670
Si ×6 at 0.5000 0.0000 0.2500
S ×2 at 0.0000 0.0000 0.0000
O ×24 at 0.3619 0.6379 0.0934
Volume 264.8 Å³ per formula unit, formation energy -5974 kJ/mol
Same arrangement of atoms: Na4Ga3Si3ClO12, Na4Al3Ge3ClO12, Li4Al3Ge3ClO12, Li4Al3Ge3BrO12

RbAsO2
Space group Pbcm (No. 57), 16 atoms in the conventional cell
Cell: a = 7.274 Å, b = 7.732 Å, c = 5.431 Å
Rb ×4 at 0.8625 0.8986 0.7500
As ×4 at 0.3554 0.8645 0.7500
O ×4 at 0.7654 0.2500 0.0000
O ×4 at 0.2290 0.0467 0.7500
Volume 76.4 Å³ per formula unit, formation energy -670 kJ/mol

Fe2TiO5
Space group P1 (No. 1), 32 atoms in the conventional cell
Cell: a = 5.217 Å, b = 7.413 Å, c = 9.914 Å, α = 89.82 °, β = 89.74 °, γ = 69.78 °
Ti ×1 at 0.7986 0.9321 0.0602
Ti ×1 at 0.7004 0.5673 0.5621
Ti ×1 at 0.3004 0.4340 0.0616
Ti ×1 at 0.2815 0.0933 0.2544
Fe ×1 at 0.7190 0.9061 0.7482
Fe ×1 at 0.7937 0.9308 0.4404
Fe ×1 at 0.7054 0.5690 0.9325
Fe ×1 at 0.7821 0.5944 0.2529
Fe ×1 at 0.2123 0.4045 0.7511
Fe ×1 at 0.2922 0.4310 0.4377
Fe ×1 at 0.2051 0.0685 0.5667
Fe ×1 at 0.2094 0.0694 0.9313
O ×1 at 0.5351 0.8400 0.5703
O ×1 at 0.5439 0.8468 0.9352
O ×1 at 0.6290 0.8840 0.2430
O ×1 at 0.9257 0.9769 0.6155
O ×1 at 0.9276 0.9732 0.8873
O ×1 at 0.5733 0.5243 0.3862
O ×1 at 0.5674 0.5204 0.1176
O ×1 at 0.8531 0.6186 0.7475
O ×1 at 0.9753 0.6589 0.0783
O ×1 at 0.9606 0.6538 0.4230
O ×1 at 0.0326 0.3493 0.5715
O ×1 at 0.0403 0.3480 0.9328
O ×1 at 0.1412 0.3727 0.2439
O ×1 at 0.4361 0.4769 0.6189
O ×1 at 0.4217 0.4766 0.8863
O ×1 at 0.0758 0.0246 0.3782
O ×1 at 0.0679 0.0248 0.1187
O ×1 at 0.3575 0.1184 0.7495
O ×1 at 0.4631 0.1540 0.4222
O ×1 at 0.4728 0.1573 0.0749
Volume 89.9 Å³ per formula unit, formation energy -1755 kJ/mol

Tl3FeF6
Space group Fm-3m (No. 225), 40 atoms in the conventional cell
Cell: a = 9.009 Å
Tl ×8 at 0.2500 0.7500 0.2500
Tl ×4 at 0.0000 0.5000 0.5000
Fe ×4 at 0.0000 0.0000 0.5000
F ×24 at 0.7137 0.0000 0.0000
Volume 182.8 Å³ per formula unit, formation energy -2002 kJ/mol
Same arrangement of atoms: Ag3VF6

LiSrLa3FeO8
Space group Amm2 (No. 38), 28 atoms in the conventional cell
Cell: a = 5.284 Å, b = 5.283 Å, c = 12.939 Å
Sr ×2 at 0.0000 0.5000 0.6405
Li ×2 at 0.5000 0.5000 0.5117
La ×2 at 0.5000 0.5000 0.8581
La ×2 at 0.5000 0.0000 0.6386
La ×2 at 0.0000 0.0000 0.8620
Fe ×2 at 0.0000 0.5000 0.9997
O ×2 at 0.5000 0.5000 0.6773
O ×2 at 0.0000 0.5000 0.8316
O ×2 at 0.5000 0.0000 0.8193
O ×2 at 0.0000 0.0000 0.6742
O ×8 at 0.7562 0.7410 0.9970
Volume 180.6 Å³ per formula unit, formation energy -4146 kJ/mol